Crystal structure (computed, machine-learned potential, ±0.7 kcal/mol per atom)

### PbSe2O6
Space group Pbcn (No. 60), 36 atoms in the conventional cell
Cell: a = 14.381 Å, b = 6.671 Å, c = 5.271 Å
Pb ×4 at 0.5000 0.1651 0.2500
Se ×8 at 0.3449 0.2797 0.7645
O ×8 at 0.4208 0.1001 0.5971
O ×8 at 0.4185 0.3494 0.0173
O ×8 at 0.2685 0.1298 0.8825
Volume 126.4 Å³ per formula unit, formation energy -163 kcal/mol